Reactions of MnO2 with oxides of the 3d metals (computed, ±0.08 eV)

| element | reaction | energy per formula unit of product (eV) |
| --- | --- | --- |
| Co | CoO + MnO2 ⟶ CoMnO3 | −0.02 |
| Ni | NiO + MnO2 ⟶ NiMnO3 | −0.33 |
| Cu | CuO + MnO2 ⟶ CuMnO3 | −0.05 |
| Zn | ZnO + MnO2 ⟶ ZnMnO3 | −0.15 |

---

Reactions of MoO3 with oxides of the 3d metals (±2 kcal/mol)

{"element": "Mn", "reaction": "MnO + MoO3 ⟶ MnMoO4", "energy per formula unit of product (kcal/mol)": "-19"}
{"element": "Co", "reaction": "CoO + MoO3 ⟶ CoMoO4", "energy per formula unit of product (kcal/mol)": "-13"}
{"element": "Ni", "reaction": "NiO + MoO3 ⟶ NiMoO4", "energy per formula unit of product (kcal/mol)": "-10"}
{"element": "Cu", "reaction": "CuO + MoO3 ⟶ CuMoO4", "energy per formula unit of product (kcal/mol)": "-5"}
{"element": "Zn", "reaction": "ZnO + MoO3 ⟶ ZnMoO4", "energy per formula unit of product (kcal/mol)": "-8"}

---

Reactions of N2O5 with oxides of the alkaline earth metals (±30 kJ/mol)

| element | reaction | energy per formula unit of product (kJ/mol) | change in volume (%) |
| --- | --- | --- | --- |
| Mg | MgO + N2O5 ⟶ MgN2O6 | -147 | 2.3 |
| Ca | CaO + N2O5 ⟶ CaN2O6 | -265 | -2.9 |
| Sr | SrO + N2O5 ⟶ SrN2O6 | -351 | -0.1 |
| Ba | BaO + N2O5 ⟶ BaN2O6 | -402 | 7.2 |